## Crystal structures (calculated, from a machine-learned potential, ±5 kJ/mol per atom)

### SmNiGe2
Space group Cmcm (No. 63), 16 atoms in the conventional cell
Cell: a = 4.145 Å, b = 16.657 Å, c = 4.129 Å
Sm ×4 at 0.0000 0.6081 0.2500; neighbours 10 Ge at 3.12–3.25 Å, 5 Ni at 3.16–3.53 Å, 6 Sm at 4.13–4.15 Å
Ni ×4 at 0.5000 0.6801 0.7500; neighbours 5 Ge at 2.30–2.38 Å, 5 Sm at 3.16–3.53 Å
Ge ×4 at 0.5000 0.5423 0.7500; neighbours 1 Ni at 2.30 Å, 2 Ge at 2.50 Å, 6 Sm at 3.12–3.25 Å
Ge ×4 at 0.5000 0.7498 0.2500; neighbours 4 Ni at 2.37 Å, 4 Sm at 3.14 Å
Volume 71.3 Å³ per formula unit, formation energy -318 kJ/mol

---

### Li3La5Ti8O24
Space group C2 (No. 5), 80 atoms in the conventional cell
Cell: a = 15.539 Å, b = 7.711 Å, c = 8.637 Å, β = 116.82 °
Li ×2 at 0.0000 0.4992 0.5000; neighbours 4 O at 2.34–2.37 Å
Li ×4 at 0.2144 0.9998 0.5126; neighbours 2 O at 2.04–2.07 Å
La ×4 at 0.1302 0.5005 0.0069; neighbours 12 O at 2.46–3.05 Å
La ×4 at 0.3707 0.5005 0.9860; neighbours 12 O at 2.50–3.19 Å
La ×2 at 0.5000 0.5005 0.5000; neighbours 12 O at 2.60–2.75 Å
Ti ×4 at 0.4348 0.2472 0.7418; neighbours 6 O at 1.88–2.03 Å
Ti ×4 at 0.3157 0.2453 0.2611; neighbours 6 O at 1.90–2.01 Å
Ti ×4 at 0.3157 0.7557 0.2612; neighbours 6 O at 1.90–2.01 Å
Ti ×4 at 0.0643 0.2538 0.2585; neighbours 6 O at 1.88–2.03 Å
O ×4 at 0.3140 0.2407 0.7583; neighbours 2 Ti at 1.95 Å, 2 La at 2.59–2.66 Å
O ×4 at 0.3946 0.2206 0.5030; neighbours 2 Ti at 1.88–1.90 Å, 1 Li at 2.37 Å, 1 La at 2.72 Å
O ×4 at 0.4315 0.2736 0.2255; neighbours 2 Ti at 1.97 Å, 3 La at 2.54–2.77 Å
O ×4 at 0.1901 0.5005 0.7750; neighbours 2 Ti at 1.91 Å, 2 La at 2.56 Å
O ×4 at 0.4568 0.0005 0.8055; neighbours 2 Ti at 1.97 Å, 2 La at 2.46–2.54 Å
O ×4 at 0.0676 0.2274 0.7749; neighbours 2 Ti at 1.95–1.98 Å, 3 La at 2.54–2.76 Å
O ×4 at 0.3140 0.7604 0.7583; neighbours 2 Ti at 1.95 Å, 2 La at 2.59–2.66 Å
O ×4 at 0.1041 0.2811 0.4973; neighbours 2 Ti at 1.88–1.90 Å, 1 Li at 2.34 Å, 1 La at 2.71 Å
O ×2 at 0.0000 0.2015 0.0000; neighbours 2 Ti at 2.03 Å, 4 La at 2.50–3.05 Å
O ×4 at 0.2495 0.2504 0.0001; neighbours 2 Ti at 2.01 Å, 4 La at 2.69–2.74 Å
O ×4 at 0.1817 0.0005 0.7200; neighbours 2 Ti at 1.97 Å, 1 Li at 2.07 Å, 3 La at 2.60–3.00 Å
O ×4 at 0.0836 0.0006 0.2985; neighbours 2 Ti at 1.98 Å, 1 Li at 2.04 Å, 3 La at 2.60–3.19 Å
O ×2 at 0.5000 0.2995 0.0000; neighbours 2 Ti at 2.03 Å, 4 La at 2.50–3.05 Å
Volume 461.7 Å³ per formula unit, formation energy -12979 kJ/mol

---

### Na16Ti7Si8O40
Space group P1 (No. 1), 71 atoms in the conventional cell
Cell: a = 9.664 Å, b = 10.371 Å, c = 10.906 Å, α = 78.19 °, β = 63.82 °, γ = 62.57 °
Na: neighbours 6 O at 2.18–2.87 Å
Ti: neighbours 5 to 6 O at 1.68–2.27 Å
Si: neighbours 4 O at 1.57–1.67 Å
O: neighbours 0 to 1 Si at 1.57–1.67 Å, 2 to 4 Na at 2.18–2.87 Å, 0 to 1 Ti at 1.68–2.27 Å
Volume 870.7 Å³ per formula unit, formation energy -18628 kJ/mol

---

### Rb3BiCl6
Space group Fm-3m (No. 225), 40 atoms in the conventional cell
Cell: a = 11.368 Å
Rb ×8 at 0.2500 0.2500 0.2500; neighbours 12 Cl at 4.02 Å
Rb ×4 at 0.0000 0.0000 0.0000; neighbours 6 Cl at 3.01 Å
Bi ×4 at 0.0000 0.5000 0.0000; neighbours 6 Cl at 2.67 Å
Cl ×24 at 0.2350 0.5000 0.0000; neighbours 1 Bi at 2.67 Å, 5 Rb at 3.01–4.02 Å
Volume 367.2 Å³ per formula unit, formation energy -1655 kJ/mol
Same arrangement of atoms: Na3ScF6, Cs3CeF6, K3InCl6, Na3GaF6